KMg6SbO8 polymorphs (computed, ±10 kJ/mol)

1) Pm, 203.1 Å³ per formula unit, relative energy 0.0 kJ/mol; a = 5.338 Å, b = 4.025 Å, c = 9.635 Å, β = 101.2 °
   K: 8 O at 2.49–3.36 Å
   Mg: 4 to 5 O at 1.94–2.23 Å
   Sb: 4 O at 1.88–2.13 Å
   O: 1 to 5 Mg at 1.94–2.23 Å, 0 to 2 K at 2.49–3.36 Å, 0 to 2 Sb at 1.88–2.13 Å
2) Pmm2, 188.6 Å³ per formula unit, relative energy 174.4 kJ/mol; a = 4.143 Å, b = 8.356 Å, c = 5.448 Å
   K: 10 O at 2.30–3.41 Å
   Mg: 5 O at 1.92–2.35 Å
   Sb: 5 O at 2.03–2.13 Å
   O: 3 to 5 Mg at 1.92–2.35 Å, 0 to 2 Sb at 2.03–2.13 Å, 0 to 2 K at 2.30–3.41 Å